Relaxed crystal structure (calculated, ±0.7 kcal/mol per atom)

Sb2IBr2F11
Space group Pbca (No. 61), 128 atoms in the conventional cell
Cell: a = 12.680 Å, b = 14.017 Å, c = 13.600 Å
Sb ×8 at 0.2035 0.3307 0.5860; neighbours 6 F at 1.86–2.01 Å
Sb ×8 at 0.6658 0.9453 0.5872; neighbours 6 F at 1.85–2.03 Å
I ×8 at 0.0981 0.8669 0.2632; neighbours 2 Br at 2.43 Å
Br ×8 at 0.9693 0.7324 0.6787; neighbours 1 I at 2.43 Å
Br ×8 at 0.4799 0.9648 0.1384; neighbours 1 I at 2.43 Å
F ×8 at 0.8024 0.9284 0.5407; neighbours 1 Sb at 1.86 Å
F ×8 at 0.4330 0.7167 0.0787; neighbours 1 Sb at 1.86 Å
F ×8 at 0.3366 0.1130 0.0838; neighbours 1 Sb at 1.86 Å
F ×8 at 0.8324 0.9025 0.8043; neighbours 1 Sb at 1.86 Å
F ×8 at 0.4688 0.0160 0.3769; neighbours 1 Sb at 1.86 Å
F ×8 at 0.2494 0.7744 0.1590; neighbours 1 Sb at 1.87 Å
F ×8 at 0.3312 0.3474 0.8215; neighbours 1 Sb at 1.85 Å
F ×8 at 0.3866 0.1268 0.5161; neighbours 1 Sb at 1.85 Å
F ×8 at 0.2213 0.4621 0.3269; neighbours 1 Sb at 1.88 Å
F ×8 at 0.7673 0.7773 0.0362; neighbours 1 Sb at 1.86 Å
F ×8 at 0.6545 0.4445 0.9907; neighbours 2 Sb at 2.01–2.03 Å
Volume 302.2 Å³ per formula unit, formation energy -713 kcal/mol